Crystal structures (computed, from a machine-learned potential, ±1.5 kcal/mol per atom)

UH8C2P2NO8
Space group P-1 (No. 2), 88 atoms in the conventional cell
Cell: a = 8.153 Å, b = 10.098 Å, c = 11.758 Å, α = 90.05 °, β = 90.01 °, γ = 94.91 °
U ×2; neighbours 7 O at 1.79–2.48 Å
U ×2; neighbours 7 O at 1.79–2.48 Å
P ×2; neighbours 1 H at 1.40 Å, 3 O at 1.52 Å
P ×2; neighbours 1 H at 1.40 Å, 3 O at 1.52 Å
P ×2; neighbours 1 H at 1.38 Å, 3 O at 1.50–1.57 Å
P ×2; neighbours 1 H at 1.38 Å, 3 O at 1.50–1.57 Å
H ×2; neighbours 1 C at 1.09 Å
H ×2; neighbours 1 C at 1.09 Å
H ×2; neighbours 1 C at 1.09 Å
H ×2; neighbours 1 C at 1.09 Å
H ×2; neighbours 1 C at 1.09 Å
H ×2; neighbours 1 C at 1.09 Å
H ×2; neighbours 1 N at 1.03 Å
H ×2; neighbours 1 N at 1.03 Å
H ×2; neighbours 1 C at 1.08 Å
H ×2; neighbours 1 C at 1.08 Å
H ×2; neighbours 1 C at 1.08 Å
H ×2; neighbours 1 C at 1.08 Å
H ×2; neighbours 1 P at 1.40 Å
H ×2; neighbours 1 P at 1.40 Å
H ×2; neighbours 1 P at 1.38 Å
H ×2; neighbours 1 P at 1.38 Å
C ×2; neighbours 3 H at 1.09 Å, 1 N at 1.46 Å
C ×2; neighbours 3 H at 1.09 Å, 1 N at 1.46 Å
C ×2; neighbours 2 H at 1.08 Å, 1 N at 1.27 Å
C ×2; neighbours 2 H at 1.08 Å, 1 N at 1.27 Å
N ×2; neighbours 1 H at 1.03 Å, 2 C at 1.27–1.46 Å
N ×2; neighbours 1 H at 1.03 Å, 2 C at 1.27–1.46 Å
O ×2; neighbours 1 P at 1.52 Å, 1 U at 2.32 Å
O ×2; neighbours 1 P at 1.52 Å, 1 U at 2.32 Å
O ×2; neighbours 1 P at 1.52 Å, 1 U at 2.35 Å
O ×2; neighbours 1 P at 1.52 Å, 1 U at 2.35 Å
O ×2; neighbours 1 P at 1.52 Å, 1 U at 2.48 Å
O ×2; neighbours 1 P at 1.51 Å, 1 U at 2.48 Å
O ×2; neighbours 1 P at 1.50 Å, 1 U at 2.43 Å
O ×2; neighbours 1 P at 1.50 Å, 1 U at 2.43 Å
O ×2; neighbours 1 U at 1.79 Å
O ×2; neighbours 1 U at 1.79 Å
O ×2; neighbours 1 U at 1.79 Å
O ×2; neighbours 1 U at 1.79 Å
O ×2; neighbours 1 P at 1.52 Å, 1 U at 2.30 Å
O ×2; neighbours 1 P at 1.52 Å, 1 U at 2.30 Å
O ×2; neighbours 1 P at 1.57 Å
O ×2; neighbours 1 P at 1.57 Å
Volume 241.1 Å³ per formula unit, formation energy -654 kcal/mol

LiFeCPO7
Space group P1 (No. 1), 44 atoms in the conventional cell
Cell: a = 7.897 Å, b = 8.168 Å, c = 8.298 Å, α = 92.38 °, β = 92.66 °, γ = 103.49 °
Li ×1; neighbours 4 O at 1.92–2.05 Å
Li ×1; neighbours 4 O at 1.94–2.27 Å
Li ×1; neighbours 4 O at 1.95–2.08 Å
Li ×1; neighbours 4 O at 1.94–2.10 Å
Fe ×1; neighbours 6 O at 1.82–2.18 Å
Fe ×1; neighbours 6 O at 1.83–2.07 Å
Fe ×1; neighbours 6 O at 1.89–2.35 Å
Fe ×1; neighbours 6 O at 1.81–2.01 Å
P ×1; neighbours 4 O at 1.53–1.55 Å
P ×1; neighbours 4 O at 1.50–1.56 Å
P ×1; neighbours 4 O at 1.52–1.54 Å
P ×1; neighbours 4 O at 1.52–1.55 Å
C ×1; neighbours 3 O at 1.22–1.34 Å
C ×1; neighbours 3 O at 1.22–1.32 Å
C ×1; neighbours 3 O at 1.26–1.28 Å
C ×1; neighbours 3 O at 1.24–1.30 Å
O ×1; neighbours 1 C at 1.28 Å, 1 Li at 1.96 Å, 1 Fe at 2.18 Å
O ×1; neighbours 1 C at 1.30 Å, 1 Li at 2.02 Å, 1 Fe at 2.07 Å
O ×1; neighbours 1 C at 1.28 Å
O ×1; neighbours 1 C at 1.34 Å, 1 Fe at 1.89 Å, 1 Li at 2.27 Å
O ×1; neighbours 1 C at 1.24 Å, 2 Li at 1.96–1.99 Å
O ×1; neighbours 1 C at 1.32 Å, 1 Fe at 1.87 Å
O ×1; neighbours 1 P at 1.53 Å, 1 Fe at 1.91 Å
O ×1; neighbours 1 P at 1.53 Å, 1 Li at 1.94 Å, 1 Fe at 2.03 Å
O ×1; neighbours 1 P at 1.54 Å, 1 Fe at 1.98 Å, 1 Li at 2.05 Å
O ×1; neighbours 1 P at 1.53 Å, 1 Li at 1.99 Å, 1 Fe at 2.02 Å
O ×1; neighbours 1 P at 1.53 Å, 1 Fe at 1.89 Å
O ×1; neighbours 1 P at 1.54 Å, 1 Fe at 1.83 Å
O ×1; neighbours 1 P at 1.53 Å, 1 Fe at 1.82 Å
O ×1; neighbours 1 P at 1.56 Å, 1 Fe at 1.92 Å, 1 Li at 2.08 Å
O ×1; neighbours 1 P at 1.53 Å, 1 Fe at 1.89 Å
O ×1; neighbours 1 P at 1.55 Å, 1 Fe at 1.81 Å
O ×1; neighbours 1 P at 1.50 Å, 1 Fe at 1.90 Å
O ×1; neighbours 1 P at 1.55 Å, 1 Fe at 1.83 Å
O ×1; neighbours 1 P at 1.53 Å, 1 Fe at 1.96 Å, 1 Li at 2.01 Å
O ×1; neighbours 1 P at 1.53 Å, 1 Fe at 1.96 Å, 1 Li at 2.08 Å
O ×1; neighbours 1 P at 1.52 Å, 1 Fe at 2.01 Å, 1 Li at 2.10 Å
O ×1; neighbours 1 P at 1.52 Å, 1 Fe at 2.00 Å, 1 Li at 2.02 Å
O ×1; neighbours 1 C at 1.26 Å, 1 Fe at 2.09 Å
O ×1; neighbours 1 C at 1.22 Å, 1 Li at 1.94 Å
O ×1; neighbours 1 C at 1.30 Å, 1 Fe at 1.93 Å
O ×1; neighbours 1 C at 1.22 Å, 1 Li at 1.95 Å
O ×1; neighbours 1 C at 1.29 Å, 1 Fe at 2.01 Å
O ×1; neighbours 1 C at 1.27 Å, 1 Li at 1.92 Å, 1 Fe at 2.35 Å
Volume 129.8 Å³ per formula unit, formation energy -469 kcal/mol

ZnMo2O4
Space group Pbcm (No. 57), 28 atoms in the conventional cell
Cell: a = 3.241 Å, b = 8.892 Å, c = 10.219 Å
Zn ×4; neighbours 4 O at 1.97–2.00 Å
Mo ×8; neighbours 6 O at 2.07–2.16 Å, 2 Mo at 2.57–2.70 Å
O ×8; neighbours 1 Zn at 2.00 Å, 3 Mo at 2.07–2.09 Å
O ×4; neighbours 4 Mo at 2.11 Å
O ×4; neighbours 2 Zn at 1.97 Å, 2 Mo at 2.16 Å
Volume 73.6 Å³ per formula unit, formation energy -264 kcal/mol

Na6Ca4Ti4Si3S9O48
Space group P1 (No. 1), 222 atoms in the conventional cell
Cell: a = 8.678 Å, b = 15.040 Å, c = 22.465 Å, α = 90.05 °, β = 90.01 °, γ = 90.29 °
Na: neighbours 5 to 8 O at 2.15–3.04 Å
Ca: neighbours 6 to 8 O at 2.13–3.04 Å
Ti: neighbours 6 O at 1.71–2.22 Å
Si: neighbours 4 O at 1.56–1.72 Å
S: neighbours 4 O at 1.44–1.52 Å
O: neighbours 0 to 1 S at 1.44–1.52 Å, 0 to 2 Ca at 2.13–3.04 Å, 0 to 2 Na at 2.15–3.04 Å, 0 to 1 Ti at 1.71–2.22 Å, 0 to 1 Si at 1.56–1.72 Å
Volume 977.3 Å³ per formula unit, formation energy -4087 kcal/mol